Relaxed crystal structures (calculated, ±0.7 kcal/mol per atom)

V3O4F2
Space group P1 (No. 1), 18 atoms in the conventional cell
Cell: a = 5.457 Å, b = 5.459 Å, c = 7.181 Å, α = 71.90 °, β = 71.89 °, γ = 71.62 °
V ×1 at 0.6791 0.7001 0.8436; neighbours 4 O at 1.75–1.95 Å, 2 F at 2.10–2.14 Å
V ×1 at 0.3289 0.3410 0.6695; neighbours 4 O at 1.92–2.04 Å, 2 F at 2.00 Å
V ×1 at 0.6457 0.6560 0.3247; neighbours 4 O at 1.88–1.99 Å, 2 F at 2.07 Å
V ×1 at 0.3083 0.3270 0.1792; neighbours 5 O at 1.84–2.01 Å, 1 F at 2.15 Å
V ×1 at 0.9970 0.9969 0.4993; neighbours 4 O at 1.94–1.98 Å, 2 F at 1.99 Å
V ×1 at 0.0332 0.9851 0.0008; neighbours 3 O at 1.85–2.03 Å, 3 F at 1.99–2.05 Å
O ×1 at 0.0248 0.6385 0.6649; neighbours 3 V at 1.92–1.94 Å
O ×1 at 0.3572 0.9686 0.3330; neighbours 3 V at 1.91–1.94 Å
O ×1 at 0.2372 0.2364 0.9669; neighbours 3 V at 1.92–1.97 Å
O ×1 at 0.7729 0.7742 0.0273; neighbours 3 V at 1.75–2.03 Å
O ×1 at 0.4315 0.4270 0.3625; neighbours 3 V at 1.88–2.04 Å
O ×1 at 0.3160 0.6889 0.9961; neighbours 3 V at 1.85–2.01 Å
O ×1 at 0.6333 0.0325 0.6681; neighbours 3 V at 1.85–1.96 Å
O ×1 at 0.9649 0.3652 0.3333; neighbours 3 V at 1.84–1.98 Å
F ×1 at 0.5695 0.5697 0.6356; neighbours 3 V at 2.00–2.14 Å
F ×1 at 0.8919 0.8928 0.2984; neighbours 3 V at 1.99–2.07 Å
F ×1 at 0.1013 0.1000 0.7018; neighbours 3 V at 1.99 Å
F ×1 at 0.7073 0.3000 0.9951; neighbours 3 V at 2.05–2.15 Å
Volume 93.8 Å³ per formula unit, formation energy -560 kcal/mol

---

K2CuPrCl6
Space group Fm-3m (No. 225), 40 atoms in the conventional cell
Cell: a = 10.394 Å
K ×8 at 0.7500 0.7500 0.2500; neighbours 12 Cl at 3.68 Å
Pr ×4 at 0.5000 0.0000 0.0000; neighbours 6 Cl at 2.69 Å
Cu ×4 at 0.5000 0.0000 0.5000; neighbours 6 Cl at 2.51 Å
Cl ×24 at 0.5000 0.5000 0.2412; neighbours 1 Cu at 2.51 Å, 1 Pr at 2.69 Å, 4 K at 3.68 Å
Volume 280.7 Å³ per formula unit, formation energy -472 kcal/mol
Same arrangement of atoms: K2AgMoI6, K2CoHgF6, Sr2InNbO6, Cs2AuSbBr6